# Relaxed crystal structure (computed, machine-learned potential, ±3 kJ/mol per atom)

TiNb3Cl7O2
Space group Cc (No. 9), 104 atoms in the conventional cell
Cell: a = 12.659 Å, b = 14.516 Å, c = 12.592 Å, β = 95.32 °
Ti ×4; neighbours 2 O at 1.87–1.95 Å, 4 Cl at 2.41–2.55 Å
Ti ×4; neighbours 2 O at 1.99 Å, 4 Cl at 2.41–2.46 Å
Nb ×4; neighbours 1 O at 1.96 Å, 4 Cl at 2.41–2.60 Å, 1 Nb at 2.81 Å
Nb ×4; neighbours 1 O at 2.01 Å, 4 Cl at 2.42–2.60 Å, 1 Nb at 2.80 Å
Nb ×4; neighbours 2 O at 2.01–2.05 Å, 3 Cl at 2.46–2.62 Å, 2 Nb at 2.81 Å
Nb ×4; neighbours 2 O at 2.04 Å, 3 Cl at 2.46–2.62 Å, 2 Nb at 2.80–2.84 Å
Nb ×4; neighbours 1 O at 2.00 Å, 4 Cl at 2.41–2.59 Å, 1 Nb at 2.84 Å
Nb ×4; neighbours 1 O at 2.01 Å, 4 Cl at 2.42–2.60 Å, 1 Nb at 2.81 Å
Cl ×4; neighbours 2 Nb at 2.43 Å
Cl ×4; neighbours 2 Nb at 2.59 Å
Cl ×4; neighbours 2 Nb at 2.41 Å
Cl ×4; neighbours 2 Nb at 2.46–2.48 Å
Cl ×4; neighbours 2 Ti at 2.46–2.55 Å, 1 Nb at 2.62 Å
Cl ×4; neighbours 2 Nb at 2.46–2.48 Å
Cl ×4; neighbours 2 Nb at 2.46–2.48 Å
Cl ×4; neighbours 2 Nb at 2.46–2.48 Å
Cl ×4; neighbours 2 Ti at 2.41–2.44 Å
Cl ×4; neighbours 2 Nb at 2.60 Å
Cl ×4; neighbours 2 Ti at 2.41 Å
Cl ×4; neighbours 2 Nb at 2.43 Å
Cl ×4; neighbours 2 Nb at 2.41 Å
Cl ×4; neighbours 2 Ti at 2.45–2.52 Å, 1 Nb at 2.62 Å
O ×4; neighbours 1 Ti at 2.00 Å, 2 Nb at 2.01–2.04 Å
O ×4; neighbours 1 Ti at 1.95 Å, 2 Nb at 1.96–2.01 Å
O ×4; neighbours 1 Ti at 1.87 Å, 2 Nb at 2.00–2.05 Å
O ×4; neighbours 1 Ti at 1.99 Å, 2 Nb at 2.01–2.05 Å
Volume 288.0 Å³ per formula unit, formation energy -2399 kJ/mol